## Relaxed crystal structure (computed, ±0.03 eV/atom)

NaMgCr3O8
Space group C2 (No. 5), 26 atoms in the conventional cell
Cell: a = 7.848 Å, b = 5.808 Å, c = 6.907 Å, β = 99.08 °
Na ×2 at 0.5000 0.7455 0.5000; neighbours 6 O at 2.19–2.63 Å
Mg ×2 at 0.5000 0.2858 0.5000; neighbours 4 O at 1.99–2.05 Å
Cr ×4 at 0.6575 0.9669 0.2035; neighbours 4 O at 1.65–1.77 Å
Cr ×2 at 0.5000 0.4696 0.0000; neighbours 6 O at 1.92–2.06 Å
O ×4 at 0.5373 0.7200 0.1937; neighbours 2 Cr at 1.71–1.97 Å, 1 Na at 2.19 Å
O ×4 at 0.4638 0.2224 0.7833; neighbours 2 Cr at 1.77–2.06 Å, 1 Mg at 2.05 Å
O ×4 at 0.2432 0.9735 0.9899; neighbours 2 Cr at 1.65–1.92 Å
O ×4 at 0.7798 0.9596 0.4310; neighbours 1 Cr at 1.71 Å, 1 Mg at 1.99 Å, 2 Na at 2.39–2.63 Å
Volume 155.5 Å³ per formula unit, formation energy −1.966 eV/atom

---

## Relaxed crystal structures (±0.05 eV per atom)

Na8MgCr2O8
Space group P1 (No. 1), 19 atoms in the conventional cell
Cell: a = 5.433 Å, b = 5.973 Å, c = 8.908 Å, α = 72.47 °, β = 87.69 °, γ = 70.47 °
Na ×1; neighbours 4 O at 2.31–2.40 Å
Na ×1; neighbours 5 O at 2.29–3.04 Å
Na ×1; neighbours 4 O at 2.15–2.36 Å
Na ×1; neighbours 4 O at 2.22–2.48 Å
Na ×1; neighbours 4 O at 2.30–2.74 Å
Na ×1; neighbours 5 O at 2.39–2.64 Å
Na ×1; neighbours 5 O at 2.30–2.46 Å
Na ×1; neighbours 5 O at 2.24–2.90 Å
Mg ×1; neighbours 4 O at 1.97–2.00 Å
Cr ×1; neighbours 4 O at 1.84–1.93 Å
Cr ×1; neighbours 4 O at 1.84–2.03 Å
O ×1; neighbours 1 Cr at 1.91 Å, 1 Mg at 1.98 Å, 4 Na at 2.23–2.90 Å
O ×1; neighbours 1 Cr at 1.84 Å, 5 Na at 2.24–2.42 Å
O ×1; neighbours 1 Cr at 1.86 Å, 5 Na at 2.21–2.41 Å
O ×1; neighbours 1 Cr at 1.93 Å, 1 Mg at 1.97 Å, 4 Na at 2.36–2.53 Å
O ×1; neighbours 1 Cr at 1.93 Å, 1 Mg at 2.00 Å, 4 Na at 2.22–2.74 Å
O ×1; neighbours 1 Cr at 1.89 Å, 6 Na at 2.35–3.04 Å
O ×1; neighbours 1 Mg at 1.98 Å, 1 Cr at 2.03 Å, 3 Na at 2.40–2.62 Å
O ×1; neighbours 1 Cr at 1.84 Å, 5 Na at 2.15–2.64 Å
Volume 259.2 Å³ per formula unit, formation energy -33.92 eV per formula unit

---

NaMg6CrO8
Space group P4/mmm (No. 123), 16 atoms in the conventional cell
Cell: a = 4.207 Å, c = 8.471 Å
Na ×1; neighbours 6 O at 2.10–2.31 Å
Mg ×1; neighbours 6 O at 2.10–2.15 Å
Mg ×1; neighbours 6 O at 2.08–2.10 Å
Mg ×4; neighbours 6 O at 2.02–2.22 Å
Cr ×1; neighbours 6 O at 1.92–2.10 Å
O ×2; neighbours 1 Cr at 1.92 Å, 4 Mg at 2.12 Å, 1 Na at 2.31 Å
O ×2; neighbours 6 Mg at 2.08–2.15 Å
O ×2; neighbours 4 Mg at 2.02–2.10 Å, 2 Na at 2.10 Å
O ×2; neighbours 2 Cr at 2.10 Å, 4 Mg at 2.10–2.22 Å
Volume 149.9 Å³ per formula unit, formation energy -44.92 eV per formula unit
Same arrangement of atoms: SrMg6TiO8, Mg6MnVO8, Mg6MnCrO8, Mg6CrNbO8

---

Mg6NbCr
Space group Amm2 (No. 38), 16 atoms in the conventional cell
Cell: a = 4.849 Å, b = 6.024 Å, c = 10.990 Å
Mg ×4; neighbours 8 Mg at 2.93–3.21 Å, 2 Nb at 2.97–3.30 Å, 2 Cr at 3.10 Å
Mg ×2; neighbours 10 Mg at 2.98–3.21 Å, 2 Nb at 3.02 Å
Mg ×4; neighbours 8 Mg at 2.88–3.14 Å, 2 Cr at 2.91–3.35 Å, 2 Nb at 3.07 Å
Mg ×2; neighbours 10 Mg at 2.98–3.14 Å, 2 Cr at 3.02 Å
Nb ×2; neighbours 2 Cr at 2.76 Å, 10 Mg at 2.97–3.30 Å
Cr ×2; neighbours 2 Nb at 2.76 Å, 10 Mg at 2.91–3.35 Å
Volume 160.5 Å³ per formula unit, formation energy 2.01 eV per formula unit

---

Mg6NbCr
Space group Amm2 (No. 38), 16 atoms in the conventional cell
Cell: a = 4.919 Å, b = 6.002 Å, c = 10.939 Å
Mg ×4; neighbours 8 Mg at 3.00–3.10 Å, 2 Cr at 3.06–3.17 Å, 2 Nb at 3.09–3.14 Å
Mg ×4; neighbours 8 Mg at 2.94–3.27 Å, 2 Nb at 3.03 Å, 2 Cr at 3.03 Å
Mg ×2; neighbours 2 Nb at 2.96 Å, 10 Mg at 3.00–3.23 Å
Mg ×2; neighbours 2 Cr at 2.97 Å, 10 Mg at 2.98–3.27 Å
Nb ×2; neighbours 10 Mg at 2.96–3.14 Å, 2 Cr at 3.00 Å
Cr ×2; neighbours 10 Mg at 2.97–3.17 Å, 2 Nb at 3.00 Å
Volume 161.5 Å³ per formula unit, formation energy 2.29 eV per formula unit